Crystal structures (calculated, from a machine-learned potential, ±0.03 eV/atom)

### KSrBiSnO6
Space group F-43m (No. 216), 40 atoms in the conventional cell
Cell: a = 8.151 Å
K ×4 at 0.2500 0.7500 0.7500; neighbours 12 O at 2.88 Å
Sr ×4 at 0.2500 0.7500 0.2500; neighbours 12 O at 2.88 Å
Sn ×4 at 0.5000 0.5000 0.5000; neighbours 6 O at 2.03 Å
Bi ×4 at 0.5000 0.0000 0.5000; neighbours 6 O at 2.05 Å
O ×24 at 0.2487 0.0000 0.5000; neighbours 1 Sn at 2.03 Å, 1 Bi at 2.05 Å, 2 Sr at 2.88 Å, 2 K at 2.88 Å
Volume 135.4 Å³ per formula unit, formation energy -1.865 eV/atom
Same arrangement of atoms: KZnLaWO6, KNdZrNbO6, BaSrGdBiO6, NaPrFeZrO6

### KSr2Bi3O9
Space group P-3m1 (No. 164), 15 atoms in the conventional cell
Cell: a = 5.997 Å, c = 7.339 Å
K ×1 at 0.0000 0.0000 0.0000; neighbours 12 O at 3.00–3.12 Å
Sr ×2 at 0.3333 0.6667 0.6519; neighbours 12 O at 2.79–3.09 Å
Bi ×2 at 0.3333 0.6667 0.1621; neighbours 6 O at 2.10–2.15 Å
Bi ×1 at 0.0000 0.0000 0.5000; neighbours 6 O at 2.11 Å
O ×3 at 0.0000 0.5000 0.0000; neighbours 2 Bi at 2.10 Å, 2 K at 3.00 Å, 2 Sr at 3.09 Å
O ×6 at 0.6545 0.8272 0.3477; neighbours 2 Bi at 2.11–2.15 Å, 3 Sr at 2.79–3.00 Å, 1 K at 3.12 Å
Volume 228.6 Å³ per formula unit, formation energy -1.704 eV/atom
Same arrangement of atoms: NaLa2Mn3O9, NaSr2Ta3O9, Na2ThTi3O9, BaCo3La2O9

### KSrBi2O5
Space group P4/mmm (No. 123), 9 atoms in the conventional cell
Cell: a = 4.343 Å, c = 7.522 Å
K ×1 at 0.0000 0.0000 0.0000; neighbours 8 O at 2.87 Å
Sr ×1 at 0.0000 0.0000 0.5000; neighbours 12 O at 2.87–3.07 Å
Bi ×2 at 0.5000 0.5000 0.2261; neighbours 5 O at 2.06–2.18 Å
O ×4 at 0.0000 0.5000 0.2495; neighbours 2 Bi at 2.18 Å, 2 K at 2.87 Å, 2 Sr at 2.87 Å
O ×1 at 0.5000 0.5000 0.5000; neighbours 2 Bi at 2.06 Å, 4 Sr at 3.07 Å
Volume 141.9 Å³ per formula unit, formation energy -1.649 eV/atom

### KSrTbBiO6
Space group P4_2/nnm (No. 134), 40 atoms in the conventional cell, origin choice 2
Cell: a = 8.357 Å, c = 8.256 Å
K ×4 at 0.7500 0.7500 0.2500; neighbours 12 O at 2.82–3.18 Å
Sr ×2 at 0.7500 0.2500 0.7500; neighbours 12 O at 2.56–3.07 Å
Sr ×2 at 0.2500 0.7500 0.7500; neighbours 12 O at 2.70–3.35 Å
Tb ×4 at 0.0000 0.5000 0.5000; neighbours 6 O at 2.13 Å
Bi ×4 at 0.5000 0.0000 0.0000; neighbours 6 O at 2.07 Å
O ×8 at 0.9670 0.4670 0.7538; neighbours 1 Bi at 2.07 Å, 1 Tb at 2.13 Å, 2 Sr at 2.56–3.35 Å, 2 K at 2.98 Å
O ×16 at 0.0097 0.7533 0.5316; neighbours 1 Bi at 2.08 Å, 1 Tb at 2.13 Å, 2 Sr at 2.70–3.07 Å, 2 K at 2.82–3.18 Å
Volume 144.1 Å³ per formula unit, formation energy -2.338 eV/atom
Same arrangement of atoms: KSrPrSbO6, KSrNdMnO6, KEuBiZrO6, KSrBiZrO6

### KSrBiWO6
Space group F-43m (No. 216), 40 atoms in the conventional cell
Cell: a = 8.392 Å
K ×4 at 0.2500 0.7500 0.7500; neighbours 12 O at 2.97 Å
Sr ×4 at 0.7500 0.7500 0.7500; neighbours 12 O at 2.97 Å
Bi ×4 at 0.5000 0.5000 0.0000; neighbours 6 O at 2.29 Å
W ×4 at 0.0000 0.5000 0.0000; neighbours 6 O at 1.91 Å
O ×24 at 0.2276 0.0000 0.5000; neighbours 1 W at 1.91 Å, 1 Bi at 2.29 Å, 2 Sr at 2.97 Å, 2 K at 2.97 Å
Volume 147.8 Å³ per formula unit, formation energy -2.167 eV/atom
Same arrangement of atoms: NaTbMnWO6, CaEuHfTiO6, NaPrFeZrO6, CaEuGaZrO6

### KBiVWO6
Space group F-43m (No. 216), 40 atoms in the conventional cell
Cell: a = 7.830 Å
K ×4 at 0.5000 0.5000 0.0000; neighbours 12 O at 2.77 Å
V ×4 at 0.2500 0.2500 0.2500; neighbours 6 O at 1.99 Å
Bi ×4 at 0.5000 0.5000 0.5000; neighbours 12 O at 2.77 Å
W ×4 at 0.2500 0.7500 0.2500; neighbours 6 O at 1.93 Å
O ×24 at 0.4962 0.7500 0.2500; neighbours 1 W at 1.93 Å, 1 V at 1.99 Å, 2 Bi at 2.77 Å, 2 K at 2.77 Å
Volume 120.0 Å³ per formula unit, formation energy -1.989 eV/atom
Same arrangement of atoms: BaCaZrSnO6, BaSrTbSeO6, BaSrZrSnO6, BaInNbWO6


Crystal structures (±0.7 kcal/mol per atom)

KBiW2O8
Space group C2/c (No. 15), 48 atoms in the conventional cell
Cell: a = 10.806 Å, b = 10.529 Å, c = 7.557 Å, β = 130.98 °
K ×4 at 0.5000 0.2051 0.2500; neighbours 12 O at 2.83–3.49 Å
Bi ×4 at 0.5000 0.2257 0.7500; neighbours 8 O at 2.34–2.76 Å
W ×8 at 0.8051 0.9999 0.7649; neighbours 6 O at 1.78–2.28 Å
O ×8 at 0.6287 0.0806 0.6823; neighbours 1 W at 1.78 Å, 1 Bi at 2.34 Å, 2 K at 2.89–3.49 Å
O ×8 at 0.7264 0.8428 0.6343; neighbours 1 W at 1.83 Å, 2 Bi at 2.37–2.76 Å, 1 K at 3.13 Å
O ×8 at 0.8109 0.9304 0.0555; neighbours 2 W at 1.78–2.28 Å, 2 K at 2.83–2.91 Å
O ×8 at 0.5219 0.6070 0.4738; neighbours 2 W at 1.96–2.10 Å, 1 Bi at 2.34 Å, 1 K at 3.00 Å
Volume 162.3 Å³ per formula unit, formation energy -581 kcal/mol

K3BiP2S8
Space group P2_12_12_1 (No. 19), 56 atoms in the conventional cell
Cell: a = 6.760 Å, b = 8.995 Å, c = 23.657 Å
K ×4 at 0.4865 0.7528 0.4259; neighbours 9 S at 3.11–3.96 Å
K ×4 at 0.9882 0.4680 0.3112; neighbours 10 S at 3.24–3.94 Å
K ×4 at 0.4991 0.0778 0.2875; neighbours 9 S at 3.05–3.79 Å
Bi ×4 at 0.5530 0.3570 0.5509; neighbours 7 S at 2.65–3.40 Å
P ×4 at 0.0119 0.3778 0.1546; neighbours 4 S at 2.00–2.11 Å
P ×4 at 0.5413 0.8525 0.0936; neighbours 4 S at 1.98–2.09 Å
S ×4 at 0.7749 0.9447 0.0526; neighbours 1 P at 2.03 Å, 2 Bi at 2.95–3.40 Å, 2 K at 3.33–3.60 Å
S ×4 at 0.2314 0.7967 0.3088; neighbours 1 P at 2.00 Å, 5 K at 3.15–3.55 Å
S ×4 at 0.7561 0.2229 0.8174; neighbours 1 P at 2.00 Å, 5 K at 3.11–3.94 Å
S ×4 at 0.4644 0.3948 0.6658; neighbours 1 P at 2.07 Å, 1 Bi at 2.80 Å, 4 K at 3.31–3.79 Å
S ×4 at 0.0684 0.8761 0.9214; neighbours 1 P at 2.09 Å, 1 Bi at 2.65 Å, 2 K at 3.23–3.36 Å
S ×4 at 0.0299 0.5986 0.8249; neighbours 1 P at 1.98 Å, 5 K at 3.05–3.96 Å
S ×4 at 0.0098 0.8515 0.4338; neighbours 1 P at 2.11 Å, 1 Bi at 2.66 Å, 3 K at 3.35–3.65 Å
S ×4 at 0.2846 0.9200 0.0553; neighbours 1 P at 2.05 Å, 2 Bi at 2.80–3.38 Å, 2 K at 3.40–3.68 Å
Volume 359.6 Å³ per formula unit, formation energy -273 kcal/mol

K9BiP4S16
Space group P2_12_12 (No. 18), 60 atoms in the conventional cell
Cell: a = 8.842 Å, b = 18.132 Å, c = 9.602 Å
K ×4 at 0.1451 0.5760 0.0047; neighbours 8 S at 3.16–3.73 Å
K ×4 at 0.1274 0.4127 0.5178; neighbours 8 S at 3.15–3.53 Å
K ×4 at 0.4763 0.7288 0.7612; neighbours 9 S at 3.20–4.00 Å
K ×4 at 0.5023 0.2480 0.2483; neighbours 8 S at 3.19–3.57 Å
K ×2 at 0.5000 0.5000 0.7697; neighbours 8 S at 3.19–3.38 Å
Bi ×2 at 0.5000 0.5000 0.2782; neighbours 6 S at 2.83–2.87 Å
P ×4 at 0.7889 0.8769 0.5069; neighbours 4 S at 2.01–2.07 Å
P ×4 at 0.7286 0.6374 0.0214; neighbours 4 S at 2.02–2.08 Å
S ×4 at 0.7690 0.2484 0.0052; neighbours 1 P at 2.03 Å, 5 K at 3.19–3.32 Å
S ×4 at 0.3094 0.9134 0.1517; neighbours 1 P at 2.03 Å, 6 K at 3.22–4.00 Å
S ×4 at 0.7915 0.4428 0.3350; neighbours 1 P at 2.06 Å, 1 Bi at 2.83 Å, 3 K at 3.23–3.49 Å
S ×4 at 0.6468 0.1058 0.8130; neighbours 1 P at 2.02 Å, 4 K at 3.16–3.73 Å
S ×4 at 0.5211 0.6098 0.4860; neighbours 1 P at 2.07 Å, 1 Bi at 2.83 Å, 4 K at 3.15–3.45 Å
S ×4 at 0.7011 0.9165 0.3278; neighbours 1 P at 2.02 Å, 6 K at 3.19–3.69 Å
S ×4 at 0.7670 0.2697 0.4729; neighbours 1 P at 2.01 Å, 5 K at 3.21–3.53 Å
S ×4 at 0.0056 0.8952 0.9455; neighbours 1 P at 2.08 Å, 1 Bi at 2.87 Å, 4 K at 3.25–3.61 Å
Volume 769.8 Å³ per formula unit, formation energy -714 kcal/mol

KBiP2Se6
Space group P2_1/c (No. 14), 40 atoms in the conventional cell
Cell: a = 12.279 Å, b = 7.553 Å, c = 12.375 Å, β = 110.99 °
K ×4 at 0.9081 0.4129 0.6346; neighbours 9 Se at 3.26–4.19 Å
Bi ×4 at 0.3810 0.3499 0.1690; neighbours 7 Se at 2.83–3.58 Å
P ×4 at 0.7383 0.9060 0.6811; neighbours 3 Se at 2.15–2.21 Å, 1 P at 2.24 Å
P ×4 at 0.7378 0.3729 0.3018; neighbours 3 Se at 2.15–2.22 Å, 1 P at 2.24 Å
Se ×4 at 0.6633 0.4956 0.4228; neighbours 1 P at 2.22 Å, 1 Bi at 2.88 Å, 1 K at 3.26 Å
Se ×4 at 0.0886 0.7691 0.1197; neighbours 1 P at 2.15 Å, 3 K at 3.32–3.34 Å
Se ×4 at 0.1631 0.3023 0.2001; neighbours 1 P at 2.20 Å, 1 Bi at 2.86 Å, 2 K at 3.29–3.36 Å
Se ×4 at 0.3846 0.6834 0.3147; neighbours 1 P at 2.20 Å, 2 Bi at 3.08 Å, 1 K at 3.93 Å
Se ×4 at 0.8100 0.4995 0.0566; neighbours 1 P at 2.15 Å, 1 Bi at 3.15 Å, 2 K at 3.35–4.19 Å
Se ×4 at 0.4439 0.1896 0.3898; neighbours 1 P at 2.21 Å, 2 Bi at 2.83–3.58 Å
Volume 267.9 Å³ per formula unit, formation energy -103 kcal/mol